# Relaxed crystal structures (calculated, from a machine-learned potential, ±4 kJ/mol per atom)

Rb2Cr2O7
Space group C2/c (No. 15), 44 atoms in the conventional cell
Cell: a = 13.175 Å, b = 7.463 Å, c = 7.673 Å, β = 92.15 °
Rb ×8 at 0.1437 0.1497 0.8483
Cr ×8 at 0.1017 0.6706 0.8590
O ×4 at 0.0000 0.5523 0.7500
O ×8 at 0.1588 0.7911 0.7166
O ×8 at 0.1800 0.5276 0.9469
O ×8 at 0.0569 0.1951 0.5037
Volume 188.5 Å³ per formula unit, formation energy -2060 kJ/mol

---

HfGeO2
Space group P1 (No. 1), 16 atoms in the conventional cell
Cell: a = 6.506 Å, b = 6.675 Å, c = 6.725 Å, α = 100.33 °, β = 103.14 °, γ = 116.76 °
Hf ×1 at 0.4108 0.2612 0.7027
Hf ×1 at 0.8757 0.2257 0.5739
Hf ×1 at 0.2912 0.5620 0.0426
Hf ×1 at 0.3706 0.7345 0.6190
Ge ×1 at 0.8740 0.2519 0.1054
Ge ×1 at 0.6129 0.3856 0.2425
Ge ×1 at 0.8391 0.7969 0.4579
Ge ×1 at 0.9068 0.8906 0.1105
O ×1 at 0.1376 0.2290 0.8216
O ×1 at 0.2010 0.3615 0.4907
O ×1 at 0.4130 0.7700 0.3410
O ×1 at 0.5779 0.2731 0.4773
O ×1 at 0.1847 0.9088 0.5717
O ×1 at 0.6458 0.1122 0.7874
O ×1 at 0.1032 0.5923 0.7783
O ×1 at 0.5557 0.6446 0.8775
Volume 60.1 Å³ per formula unit, formation energy -885 kJ/mol

---

Ca5Gd3Mn3Ti5O24
Space group P1 (No. 1), 40 atoms in the conventional cell
Cell: a = 5.342 Å, b = 5.540 Å, c = 15.121 Å, α = 90.14 °, β = 90.10 °, γ = 90.63 °
Ca ×1 at 0.0104 0.0478 0.6242
Ca ×1 at 0.0147 0.0560 0.1274
Ca ×1 at 0.4928 0.5502 0.6246
Ca ×1 at 0.5081 0.4559 0.8724
Ca ×1 at 0.9935 0.9582 0.8717
Gd ×1 at 0.4878 0.5640 0.1285
Gd ×1 at 0.5133 0.4326 0.3746
Gd ×1 at 0.9835 0.9338 0.3742
Ti ×1 at 0.9930 0.5155 1.0000
Ti ×1 at 0.0116 0.5014 0.7488
Ti ×1 at 0.0068 0.4960 0.5025
Ti ×1 at 0.5125 0.9955 0.7491
Ti ×1 at 0.5066 0.0197 0.9999
Mn ×1 at 0.0018 0.4949 0.2494
Mn ×1 at 0.4977 0.9997 0.2501
Mn ×1 at 0.4948 0.9940 0.5011
O ×1 at 0.0748 0.5224 0.8755
O ×1 at 0.0952 0.5217 0.3750
O ×1 at 0.1932 0.7996 0.5198
O ×1 at 0.2108 0.7846 0.0241
O ×1 at 0.2017 0.7916 0.7302
O ×1 at 0.2138 0.8078 0.2269
O ×1 at 0.2920 0.3144 0.5203
O ×1 at 0.2845 0.2949 0.7306
O ×1 at 0.2968 0.3153 0.2285
O ×1 at 0.3016 0.2947 0.0234
O ×1 at 0.4201 0.0207 0.8759
O ×1 at 0.4028 0.0210 0.3781
O ×1 at 0.5748 0.9774 0.6254
O ×1 at 0.5887 0.9744 0.1224
O ×1 at 0.7058 0.7021 0.9808
O ×1 at 0.7040 0.7151 0.7706
O ×1 at 0.7111 0.6837 0.2728
O ×1 at 0.7142 0.6889 0.4714
O ×1 at 0.7841 0.2129 0.7706
O ×1 at 0.7861 0.1872 0.2778
O ×1 at 0.7965 0.2046 0.9777
O ×1 at 0.7954 0.1999 0.4751
O ×1 at 0.9154 0.4770 0.6256
O ×1 at 0.9081 0.4730 0.1230
Volume 447.5 Å³ per formula unit, formation energy -12650 kJ/mol

---

VIO7
Space group P2_1/c (No. 14), 36 atoms in the conventional cell
Cell: a = 10.203 Å, b = 8.359 Å, c = 7.172 Å, β = 94.60 °
V ×4 at 0.2241 0.7554 0.0039
I ×4 at 0.0357 0.0207 0.2553
O ×4 at 0.1905 0.7020 0.2715
O ×4 at 0.0852 0.2227 0.2679
O ×4 at 0.1404 0.9564 0.0702
O ×4 at 0.3783 0.7438 0.0308
O ×4 at 0.3761 0.2369 0.1882
O ×4 at 0.1348 0.9511 0.4688
O ×4 at 0.6271 0.8798 0.2780
Volume 152.4 Å³ per formula unit, formation energy -822 kJ/mol

---

Th2TeN2
Space group I4/mmm (No. 139), 10 atoms in the conventional cell
Cell: a = 4.073 Å, c = 12.974 Å
Th ×4 at 0.0000 0.0000 0.3378
Te ×2 at 0.0000 0.0000 0.0000
N ×4 at 0.5000 0.0000 0.2500
Volume 107.6 Å³ per formula unit, formation energy -942 kJ/mol
Same arrangement of atoms: Tb2SbO2

---

Ba5Zn4Ho8O21
Space group I4/m (No. 87), 76 atoms in the conventional cell
Cell: a = 13.690 Å, c = 5.676 Å
Ba ×8 at 0.8606 0.5352 0.0000
Ba ×2 at 0.5000 0.5000 0.5000
Ho ×8 at 0.6427 0.4117 0.0000
Ho ×8 at 0.8327 0.2482 0.0000
Zn ×8 at 0.2491 0.5408 0.5000
O ×16 at 0.2416 0.6478 0.2526
O ×16 at 0.0477 0.8224 0.2493
O ×8 at 0.0378 0.6283 0.0000
O ×2 at 0.5000 0.5000 0.0000
Volume 531.9 Å³ per formula unit, formation energy -11923 kJ/mol
Same arrangement of atoms: Ba5Gd8Mn4O21, Ba5Zn4Y8O21, Ba5Sm8Mn4O21, Ba5Zn4Tm8O21